# Relaxed crystal structure (computed, machine-learned potential, ±3 kJ/mol per atom)

SrTaNO2
Space group C2 (No. 5), 40 atoms in the conventional cell
Cell: a = 7.912 Å, b = 8.176 Å, c = 8.016 Å, β = 90.01 °
Sr ×2 at 0.0000 0.9993 0.0000; neighbours 10 O at 2.60–3.07 Å, 2 N at 2.78 Å
Sr ×2 at 0.0000 0.5082 0.0000; neighbours 10 O at 2.54–3.16 Å, 2 N at 2.79 Å
Sr ×2 at 0.0000 0.5101 0.5000; neighbours 6 O at 2.60–3.21 Å, 6 N at 2.74–2.98 Å
Sr ×2 at 0.0000 0.9960 0.5000; neighbours 6 N at 2.66–3.05 Å, 6 O at 2.69–3.15 Å
Ta ×4 at 0.2459 0.2501 0.2628; neighbours 2 N at 1.91–2.07 Å, 4 O at 2.00–2.14 Å
Ta ×4 at 0.2486 0.2666 0.7532; neighbours 2 N at 1.89–2.06 Å, 4 O at 2.01–2.22 Å
N ×4 at 0.2507 0.4976 0.7555; neighbours 2 Ta at 1.89–2.07 Å, 4 Sr at 2.78–2.85 Å
N ×4 at 0.2140 0.2465 0.4993; neighbours 2 Ta at 1.91–2.06 Å, 4 Sr at 2.66–3.05 Å
O ×4 at 0.2520 0.4951 0.2402; neighbours 2 Ta at 2.01–2.22 Å, 4 Sr at 2.75–2.89 Å
O ×4 at 0.2084 0.7446 0.0008; neighbours 2 Ta at 2.01–2.14 Å, 4 Sr at 2.54–3.16 Å
O ×4 at 0.9995 0.2477 0.7977; neighbours 2 Ta at 2.00 Å, 4 Sr at 2.60–3.21 Å
O ×4 at 0.0001 0.7451 0.2821; neighbours 2 Ta at 2.02 Å, 4 Sr at 2.60–3.07 Å
Volume 64.8 Å³ per formula unit, formation energy -1275 kJ/mol